Lowest-energy products of mixtures of solids, 0 K (computed, from a machine-learned potential)

YF3 + GaF3: no products of lower energy found
ErN + YN: no products of lower energy found